Sr3Ca5Mn8O23 polymorphs (calculated, from a machine-learned potential, ±6 kcal/mol)

a) P1, 429.1 Å³ per formula unit, energy above the lowest 7.0 kcal/mol; a = 10.668 Å, b = 10.675 Å, c = 15.075 Å, α = 90.1 °, β = 90.1 °, γ = 90.6 °
   Sr: 8 to 12 O at 2.39–3.32 Å
   Ca: 9 to 12 O at 2.27–3.15 Å
   Mn: 4 to 6 O at 1.75–2.17 Å
   O: 2 Mn at 1.75–2.17 Å, 0 to 4 Ca at 2.27–3.15 Å, 0 to 3 Sr at 2.39–3.32 Å
b) P1, 426.2 Å³ per formula unit, energy above the lowest 0.0 kcal/mol; a = 7.504 Å, b = 7.510 Å, c = 7.562 Å, α = 90.0 °, β = 90.0 °, γ = 90.0 °
   Sr: 11 to 12 O at 2.43–3.15 Å
   Ca: 10 to 12 O at 2.35–3.05 Å
   Mn: 5 to 6 O at 1.76–1.98 Å
   O: 2 Mn at 1.76–1.98 Å, 1 to 4 Ca at 2.35–3.05 Å, 0 to 3 Sr at 2.43–3.15 Å

Crystal structures (±0.05 eV per atom)

### SrCa3Co4O12
Space group P4/mmm (No. 123), 20 atoms in the conventional cell
Cell: a = 7.490 Å, c = 3.746 Å
Sr ×1 at 0.0000 0.0000 0.5000
Ca ×2 at 0.5000 0.0000 0.5000
Ca ×1 at 0.5000 0.5000 0.5000
Co ×4 at 0.2516 0.7484 0.0000
O ×4 at 0.2535 0.7465 0.5000
O ×4 at 0.2558 0.0000 0.0000
O ×4 at 0.2522 0.5000 0.0000
Volume 210.1 Å³ per formula unit, formation energy -37.28 eV per formula unit

### Ca3Mn2Si4O14
Space group C2/c (No. 15), 92 atoms in the conventional cell
Cell: a = 16.809 Å, b = 7.607 Å, c = 9.987 Å, β = 122.94 °
Ca ×8 at 0.1987 0.0321 0.9609
Ca ×4 at 0.0000 0.6601 0.2500
Mn ×4 at 0.0000 0.2127 0.2500
Mn ×4 at 0.5000 0.5000 0.5000
Si ×8 at 0.8233 0.2883 0.8434
Si ×8 at 0.3731 0.8407 0.3541
O ×8 at 0.0882 0.2072 0.9986
O ×8 at 0.9334 0.9629 0.7814
O ×8 at 0.0520 0.5957 0.6878
O ×8 at 0.1014 0.8380 0.0155
O ×8 at 0.7786 0.7248 0.6824
O ×8 at 0.1670 0.5088 0.0920
O ×8 at 0.6818 0.7896 0.8204
Volume 267.9 Å³ per formula unit, formation energy -70.97 eV per formula unit

### NdDyTl2
Space group Fm-3m (No. 225), 16 atoms in the conventional cell
Cell: a = 7.580 Å
Nd ×4 at 0.5000 0.5000 0.5000
Dy ×4 at 0.5000 0.0000 0.5000
Tl ×8 at 0.7500 0.2500 0.2500
Volume 108.9 Å³ per formula unit, formation energy -2.20 eV per formula unit

### CeSe2
Space group P1 (No. 1), 36 atoms in the conventional cell
Cell: a = 8.569 Å, b = 11.477 Å, c = 12.210 Å, α = 92.09 °, β = 103.19 °, γ = 110.82 °
Ce ×1 at 0.0034 0.0243 0.7824
Ce ×1 at 0.3905 0.3631 0.1743
Ce ×1 at 0.0069 0.9093 0.2022
Ce ×1 at 0.6727 0.6857 0.8510
Ce ×1 at 0.3028 0.1997 0.5139
Ce ×1 at 0.5465 0.2960 0.8690
Ce ×1 at 0.6531 0.8155 0.4563
Ce ×1 at 0.4231 0.7306 0.1274
Ce ×1 at 0.2588 0.8091 0.6442
Ce ×1 at 0.9314 0.5266 0.1766
Ce ×1 at 0.7215 0.1836 0.3364
Ce ×1 at 0.1288 0.4625 0.8233
Se ×1 at 0.8624 0.7220 0.6572
Se ×1 at 0.1021 0.2833 0.3162
Se ×1 at 0.8498 0.9610 0.9798
Se ×1 at 0.0542 0.8663 0.9658
Se ×1 at 0.9433 0.0722 0.5337
Se ×1 at 0.2258 0.2544 0.9329
Se ×1 at 0.0459 0.9250 0.4564
Se ×1 at 0.6999 0.6547 0.0956
Se ×1 at 0.6247 0.8599 0.6865
Se ×1 at 0.1729 0.4863 0.0717
Se ×1 at 0.3304 0.1349 0.2728
Se ×1 at 0.8487 0.5153 0.9012
Se ×1 at 0.3876 0.4295 0.6993
Se ×1 at 0.5571 0.5809 0.3374
Se ×1 at 0.6840 0.2236 0.5878
Se ×1 at 0.8214 0.2105 0.7764
Se ×1 at 0.4954 0.0242 0.4866
Se ×1 at 0.2307 0.7690 0.3067
Se ×1 at 0.3320 0.0627 0.7285
Se ×1 at 0.6593 0.2796 0.1164
Se ×1 at 0.7043 0.9488 0.2459
Se ×1 at 0.3481 0.7337 0.8780
Se ×1 at 0.9724 0.5670 0.6062
Se ×1 at 0.0082 0.4295 0.4040
Volume 90.3 Å³ per formula unit, formation energy -5.13 eV per formula unit

### Li7La3Zr2O12
Space group I4_1/acd (No. 142), 192 atoms in the conventional cell, origin choice 2
Cell: a = 13.068 Å, c = 12.552 Å
Li ×8 at 0.0000 0.7500 0.6250
Li ×16 at 0.6790 0.4290 0.3750
Li ×32 at 0.5814 0.0862 0.6942
La ×8 at 0.5000 0.2500 0.3750
La ×16 at 0.6276 0.0000 0.2500
Zr ×16 at 0.0000 0.5000 0.0000
O ×32 at 0.4653 0.0553 0.3466
O ×32 at 0.5547 0.8532 0.9651
O ×32 at 0.6500 0.0278 0.0530
Volume 267.9 Å³ per formula unit, formation energy -74.22 eV per formula unit

### TcNO2
Space group P1 (No. 1), 16 atoms in the conventional cell
Cell: a = 5.295 Å, b = 5.407 Å, c = 6.791 Å, α = 69.45 °, β = 75.13 °, γ = 74.01 °
Tc ×1 at 0.0859 0.8925 0.3444
Tc ×1 at 0.3843 0.8740 0.9704
Tc ×1 at 0.7631 0.4209 0.8566
Tc ×1 at 0.9112 0.7869 0.9190
N ×1 at 0.4645 0.5876 0.7918
N ×1 at 0.0684 0.1920 0.4793
N ×1 at 0.4403 0.9231 0.4067
N ×1 at 0.3312 0.0963 0.5137
O ×1 at 0.0992 0.1531 0.0536
O ×1 at 0.1161 0.6613 0.1429
O ×1 at 0.6582 0.5548 0.1169
O ×1 at 0.6874 0.8207 0.3947
O ×1 at 0.0109 0.6621 0.6666
O ×1 at 0.4262 0.1454 0.6495
O ×1 at 0.9126 0.1597 0.6811
O ×1 at 0.6406 0.0695 0.0129
Volume 43.1 Å³ per formula unit, formation energy -1.25 eV per formula unit

### Sm2CuIn3
Space group P3m1 (No. 156), 6 atoms in the conventional cell
Cell: a = 4.691 Å, c = 7.508 Å
Sm ×1 at 0.0000 0.0000 0.7273
Sm ×1 at 0.0000 0.0000 0.2630
In ×1 at 0.6667 0.3333 0.4823
In ×1 at 0.6667 0.3333 0.0465
In ×1 at 0.3333 0.6667 0.9403
Cu ×1 at 0.3333 0.6667 0.5407
Volume 143.1 Å³ per formula unit, formation energy -3.40 eV per formula unit

### RbMg6B
Space group Amm2 (No. 38), 16 atoms in the conventional cell
Cell: a = 3.224 Å, b = 8.590 Å, c = 14.343 Å
Rb ×2 at 0.5000 0.0000 0.3384
Mg ×4 at 0.5000 0.3045 0.6356
Mg ×2 at 0.5000 0.0000 0.7858
Mg ×4 at 0.0000 0.3340 0.4597
Mg ×2 at 0.0000 0.0000 0.5855
B ×2 at 0.0000 0.0000 0.0994
Volume 198.6 Å³ per formula unit, formation energy 2.59 eV per formula unit